## Ternary selenides from In2Se3 and selenides of group 12 (calculated, machine-learned potential, ±5 kcal/mol)

Zn: reaction ZnSe + In2Se3 ⟶ ZnIn2Se4; reaction energy per formula unit formed -4 kcal/mol. Cd: reaction CdSe + In2Se3 ⟶ CdIn2Se4; reaction energy per formula unit formed -5 kcal/mol. Hg: reaction HgSe + In2Se3 ⟶ HgIn2Se4; reaction energy per formula unit formed -6 kcal/mol.

## Ternary oxides from IrO2 and oxides of the alkaline earth metals (±4 kcal/mol)

element: Ca, Sr, Ba
reaction: 4 CaO + IrO2 ⟶ Ca4IrO6, 4 SrO + IrO2 ⟶ Sr4IrO6, 4 BaO + IrO2 ⟶ Ba4IrO6
reaction energy per formula unit formed (kcal/mol): 1, -22, -31
change in volume (%): -1.3, -3.8, -5.2

## Ternary oxides from La2O3 and oxides of the alkaline earth metals (±11 kJ/mol)

element: Mg, Sr, Ba
reaction: MgO + La2O3 ⟶ MgLa2O4, SrO + La2O3 ⟶ SrLa2O4, BaO + La2O3 ⟶ BaLa2O4
reaction energy per formula unit formed (kJ/mol): 21, 33, -5
change in volume (%): -5.0, 0.0, 0.4